Crystal structures (calculated, from a machine-learned potential, ±3 kJ/mol per atom)

Rb3Nb2Br9
Space group P6_3/mmc (No. 194), 28 atoms in the conventional cell
Cell: a = 7.516 Å, c = 17.774 Å
Rb ×2 at 0.0000 0.0000 0.7500; neighbours 12 Br at 3.58–3.76 Å
Rb ×4 at 0.6667 0.3333 0.5680; neighbours 12 Br at 3.54–3.83 Å
Nb ×4 at 0.6667 0.3333 0.3262; neighbours 6 Br at 2.59–2.65 Å, 1 Nb at 2.71 Å
Br ×12 at 0.1695 0.3389 0.9090; neighbours 1 Nb at 2.59 Å, 4 Rb at 3.54–3.78 Å
Br ×6 at 0.9829 0.4915 0.7500; neighbours 2 Nb at 2.65 Å, 4 Rb at 3.76–3.83 Å
Volume 434.8 Å³ per formula unit, formation energy -1986 kJ/mol
Same arrangement of atoms: Cs3Mo2Cl9, Cs3Nb2I9, Rb3Mo2Cl9, Cs3Ru2Cl9

Rb3Nb6SBr17
Space group C2/c (No. 15), 108 atoms in the conventional cell
Cell: a = 16.965 Å, b = 18.742 Å, c = 9.338 Å, β = 90.67 °
Rb ×8 at 0.7214 0.4467 0.1679; neighbours 12 Br at 3.38–4.09 Å
Rb ×4 at 0.0000 0.5478 0.2500; neighbours 12 Br at 3.52–4.25 Å
Nb ×8 at 0.1298 0.1758 0.2607; neighbours 1 S at 2.37 Å, 5 Br at 2.58–2.68 Å
Nb ×8 at 0.0740 0.3138 0.1398; neighbours 1 S at 2.36 Å, 5 Br at 2.57–2.71 Å
Nb ×8 at 0.9835 0.8214 0.9846; neighbours 1 S at 2.36 Å, 5 Br at 2.59–2.77 Å
S ×4 at 0.0000 0.7775 0.7500; neighbours 6 Nb at 2.36 Å
Br ×8 at 0.9185 0.7190 0.1267; neighbours 2 Nb at 2.57–2.59 Å, 1 Rb at 3.67 Å
Br ×8 at 0.8683 0.5587 0.9455; neighbours 1 Nb at 2.71 Å, 4 Rb at 3.52–3.88 Å
Br ×4 at 0.0000 0.8864 0.2500; neighbours 2 Nb at 2.77 Å, 2 Rb at 4.00 Å
Br ×8 at 0.6487 0.3909 0.5191; neighbours 2 Nb at 2.59 Å, 2 Rb at 3.56–3.67 Å
Br ×8 at 0.2195 0.2785 0.1781; neighbours 2 Nb at 2.58 Å, 1 Rb at 3.60 Å
Br ×8 at 0.0660 0.3781 0.3958; neighbours 2 Nb at 2.68 Å, 3 Rb at 3.63–3.88 Å
Br ×8 at 0.7639 0.3911 0.8328; neighbours 1 Nb at 2.68 Å, 3 Rb at 3.38–4.25 Å
Br ×8 at 0.1300 0.2236 0.5281; neighbours 2 Nb at 2.65 Å, 1 Rb at 3.77 Å
Br ×8 at 0.9385 0.9353 0.6092; neighbours 2 Nb at 2.67–2.68 Å, 2 Rb at 3.73–4.09 Å
Volume 742.2 Å³ per formula unit, formation energy -3439 kJ/mol

NbSBr
Space group Imm2 (No. 44), 24 atoms in the conventional cell
Cell: a = 7.086 Å, b = 7.398 Å, c = 10.038 Å
Nb ×4 at 0.8060 0.5000 0.1511; neighbours 3 S at 2.41–2.43 Å, 3 Nb at 2.75–2.89 Å, 3 Br at 2.80 Å
Nb ×4 at 0.5000 0.2171 0.8473; neighbours 3 S at 2.37–2.40 Å, 3 Br at 2.76–2.81 Å, 2 Nb at 2.89 Å
S ×4 at 0.2445 0.5000 0.3885; neighbours 3 Nb at 2.40 Å
S ×4 at 0.0000 0.2339 0.1137; neighbours 3 Nb at 2.37–2.43 Å
Br ×4 at 0.2494 0.5000 0.8743; neighbours 3 Nb at 2.76–2.81 Å
Br ×4 at 0.5000 0.7360 0.1250; neighbours 3 Nb at 2.80 Å
Volume 65.8 Å³ per formula unit, formation energy -350 kJ/mol

NbS2Br2
Space group C2/m (No. 12), 20 atoms in the conventional cell
Cell: a = 6.540 Å, b = 11.287 Å, c = 6.839 Å, β = 110.00 °
Nb ×4 at 0.5000 0.6266 0.5000; neighbours 4 S at 2.47 Å, 4 Br at 2.71–2.73 Å, 1 Nb at 2.86 Å
S ×4 at 0.8584 0.0000 0.1850; neighbours 1 S at 2.01 Å, 2 Nb at 2.49 Å
S ×4 at 0.3273 0.0000 0.6331; neighbours 1 S at 2.01 Å, 2 Nb at 2.47 Å
Br ×8 at 0.7692 0.2036 0.7379; neighbours 2 Nb at 2.71–2.73 Å
Volume 118.6 Å³ per formula unit, formation energy -476 kJ/mol

Tl3Nb6SBr17
Space group C2/c (No. 15), 108 atoms in the conventional cell
Cell: a = 15.012 Å, b = 23.375 Å, c = 9.424 Å, β = 102.15 °
Nb ×8 at 0.6926 0.3570 0.0626; neighbours 1 Nb at 2.30 Å, 5 Br at 2.54–3.51 Å
Nb ×8 at 0.9095 0.1967 0.1013; neighbours 1 Nb at 2.30 Å, 4 Br at 2.60–2.69 Å
Nb ×8 at 0.0105 0.3591 0.0195; neighbours 1 S at 2.28 Å, 5 Br at 2.51–2.78 Å
Tl ×8 at 0.2195 0.4367 0.8938; neighbours 7 Br at 3.12–3.77 Å
Tl ×4 at 0.0000 0.9644 0.2500; neighbours 6 Br at 3.13–3.40 Å
S ×4 at 0.0000 0.6656 0.7500; neighbours 2 Nb at 2.28 Å
Br ×8 at 0.1315 0.8591 0.2940; neighbours 1 Nb at 2.54 Å, 2 Tl at 3.13–3.77 Å
Br ×8 at 0.6298 0.5408 0.4945; neighbours 1 Nb at 2.60 Å, 3 Tl at 3.23–3.40 Å
Br ×8 at 0.8364 0.3945 0.9569; neighbours 2 Nb at 2.69–2.71 Å, 1 Tl at 3.38 Å
Br ×8 at 0.8446 0.3163 0.5260; neighbours 1 Nb at 2.51 Å, 1 Tl at 3.12 Å
Br ×8 at 0.0858 0.5471 0.6135; neighbours 1 Nb at 2.54 Å, 1 Tl at 3.19 Å
Br ×8 at 0.2034 0.7310 0.8203; neighbours 2 Nb at 2.61–2.68 Å
Br ×8 at 0.0609 0.2638 0.6035; neighbours 3 Nb at 2.60–3.51 Å
Br ×8 at 0.0758 0.8508 0.6366; neighbours 2 Nb at 2.67 Å, 1 Tl at 3.73 Å
Br ×4 at 0.0000 0.5901 0.2500; neighbours 2 Nb at 2.78 Å, 2 Tl at 3.35 Å
Volume 808.2 Å³ per formula unit, formation energy -2018 kJ/mol

Tl5Nb2S4Br9
Space group Immm (No. 71), 40 atoms in the conventional cell
Cell: a = 7.106 Å, b = 10.001 Å, c = 15.895 Å
Nb ×4 at 0.5000 0.0000 0.9096; neighbours 4 S at 2.49 Å, 4 Br at 2.67–2.75 Å, 1 Nb at 2.87 Å
Tl ×8 at 0.5000 0.2184 0.6646; neighbours 8 Br at 3.21–3.59 Å
Tl ×2 at 0.0000 0.0000 0.5000; neighbours 6 Br at 3.18–3.55 Å
S ×8 at 0.7493 0.1006 0.0000; neighbours 1 S at 2.01 Å, 2 Nb at 2.49 Å
Br ×8 at 0.7510 0.0000 0.7847; neighbours 1 Nb at 2.67 Å, 4 Tl at 3.40–3.42 Å
Br ×8 at 0.5000 0.2654 0.8646; neighbours 1 Nb at 2.75 Å, 4 Tl at 3.18–3.59 Å
Br ×2 at 0.5000 0.0000 0.5000; neighbours 6 Tl at 3.41–3.55 Å
Volume 564.8 Å³ per formula unit, formation energy -1775 kJ/mol

NbSeBr
Space group Imm2 (No. 44), 24 atoms in the conventional cell
Cell: a = 7.195 Å, b = 7.548 Å, c = 10.278 Å
Nb ×4 at 0.1945 0.0000 0.8493; neighbours 3 Se at 2.52–2.54 Å, 1 Nb at 2.80 Å, 3 Br at 2.82–2.84 Å
Nb ×4 at 0.5000 0.7195 0.1522; neighbours 3 Se at 2.48–2.52 Å, 3 Br at 2.78–2.84 Å
Se ×4 at 0.7449 0.0000 0.6073; neighbours 3 Nb at 2.52 Å
Se ×4 at 0.0000 0.7248 0.8905; neighbours 3 Nb at 2.48–2.54 Å
Br ×4 at 0.7469 0.0000 0.1225; neighbours 3 Nb at 2.78–2.84 Å
Br ×4 at 0.5000 0.2309 0.8782; neighbours 3 Nb at 2.82–2.84 Å
Volume 69.8 Å³ per formula unit, formation energy -309 kJ/mol

Nb3Se10Br3
Space group P2_1/m (No. 11), 64 atoms in the conventional cell
Cell: a = 7.305 Å, b = 19.186 Å, c = 11.991 Å, β = 95.38 °
Nb ×4 at 0.1505 0.8517 0.1647; neighbours 6 Se at 2.56–2.72 Å, 2 Br at 2.67–2.69 Å
Nb ×4 at 0.2418 0.0002 0.2514; neighbours 8 Se at 2.63–2.68 Å
Nb ×4 at 0.3209 0.1481 0.3422; neighbours 6 Se at 2.56–2.71 Å, 2 Br at 2.68–2.70 Å
Se ×4 at 0.4637 0.5859 0.1515; neighbours 1 Se at 2.31 Å, 2 Nb at 2.60–2.67 Å
Se ×4 at 0.2001 0.6106 0.3752; neighbours 1 Se at 2.36 Å, 2 Nb at 2.62 Å
Se ×2 at 0.6006 0.2500 0.7855; neighbours 1 Se at 2.32 Å, 2 Nb at 2.70 Å
Se ×4 at 0.4948 0.0884 0.1887; neighbours 1 Se at 2.31 Å, 2 Nb at 2.60–2.67 Å
Se ×4 at 0.4499 0.5418 0.6334; neighbours 1 Se at 2.31 Å, 2 Nb at 2.64 Å
Se ×2 at 0.6374 0.7500 0.8069; neighbours 1 Se at 2.32 Å, 2 Nb at 2.69 Å
Se ×2 at 0.7314 0.2500 0.9690; neighbours 1 Se at 2.32 Å, 2 Nb at 2.72 Å
Se ×4 at 0.9731 0.6092 0.7852; neighbours 1 Se at 2.35 Å, 2 Nb at 2.62 Å
Se ×4 at 0.2187 0.5397 0.0391; neighbours 1 Se at 2.31 Å, 2 Nb at 2.64 Å
Se ×2 at 0.5792 0.2500 0.3472; neighbours 1 Se at 2.32 Å, 2 Nb at 2.71 Å
Se ×4 at 0.9369 0.5699 0.5985; neighbours 1 Se at 2.35 Å, 2 Nb at 2.56–2.68 Å
Se ×4 at 0.9326 0.9280 0.2675; neighbours 1 Se at 2.36 Å, 2 Nb at 2.56–2.67 Å
Br ×4 at 0.8565 0.6508 0.0139; neighbours 1 Nb at 2.67 Å
Br ×2 at 0.0961 0.2500 0.4047; neighbours 2 Nb at 2.70 Å
Br ×4 at 0.4047 0.3500 0.5642; neighbours 1 Nb at 2.68 Å
Br ×2 at 0.9498 0.7500 0.2490; neighbours 2 Nb at 2.69 Å
Volume 418.3 Å³ per formula unit, formation energy -1122 kJ/mol